# Crystal structure (computed, machine-learned potential, ±0.03 eV/atom)

### CuFeSeS
Space group I2_12_12_1 (No. 24), 16 atoms in the conventional cell
Cell: a = 5.384 Å, b = 5.408 Å, c = 10.767 Å
Fe ×4 at 0.5000 0.7500 0.6327; neighbours 2 S at 2.27 Å, 2 Se at 2.38 Å
Cu ×4 at 0.0000 0.2500 0.6364; neighbours 2 S at 2.28 Å, 2 Se at 2.41 Å
Se ×4 at 0.2500 0.5013 0.5000; neighbours 2 Fe at 2.38 Å, 2 Cu at 2.41 Å
S ×4 at 0.2557 0.0000 0.7500; neighbours 2 Fe at 2.27 Å, 2 Cu at 2.28 Å
Volume 78.4 Å³ per formula unit, formation energy -0.385 eV/atom